Crystal structures (computed, ±0.03 eV/atom)

### NaCo4C3O15
Space group P1 (No. 1), 46 atoms in the conventional cell
Cell: a = 5.870 Å, b = 9.693 Å, c = 9.886 Å, α = 61.28 °, β = 89.84 °, γ = 89.72 °
Na ×1 at 0.9624 0.8565 0.8733; neighbours 7 O at 2.33–2.89 Å
Na ×1 at 0.4850 0.1395 0.1303; neighbours 6 O at 2.25–2.97 Å
Co ×1 at 0.2359 0.5102 0.9981; neighbours 6 O at 1.81–2.14 Å
Co ×1 at 0.2304 0.4995 0.5033; neighbours 6 O at 1.86–1.95 Å
Co ×1 at 0.2309 0.0045 0.4963; neighbours 6 O at 1.87–1.96 Å
Co ×1 at 0.7349 0.4913 0.9998; neighbours 6 O at 1.95–2.17 Å
Co ×1 at 0.7296 0.5042 0.4995; neighbours 6 O at 1.88–1.93 Å
Co ×1 at 0.7307 0.0029 0.5025; neighbours 6 O at 1.89–1.95 Å
Co ×1 at 0.9228 0.6716 0.6656; neighbours 6 O at 1.83–2.48 Å
Co ×1 at 0.4110 0.3384 0.3326; neighbours 6 O at 1.82–2.33 Å
C ×1 at 0.4798 0.7897 0.7719; neighbours 3 O at 1.25–1.32 Å
C ×1 at 0.4774 0.4285 0.7721; neighbours 3 O at 1.26–1.30 Å
C ×1 at 0.4785 0.7806 0.4528; neighbours 3 O at 1.25–1.31 Å
C ×1 at 0.9806 0.2113 0.2226; neighbours 3 O at 1.24–1.32 Å
C ×1 at 0.9770 0.5716 0.2305; neighbours 3 O at 1.26–1.30 Å
C ×1 at 0.9771 0.2256 0.5474; neighbours 3 O at 1.25–1.30 Å
O ×1 at 0.6109 0.9598 0.9413; neighbours 1 O at 1.31 Å, 1 Na at 2.52 Å
O ×1 at 0.3738 0.9033 0.1321; neighbours 1 O at 1.29 Å, 1 Na at 2.37 Å
O ×1 at 0.4956 0.8514 0.0567; neighbours 2 O at 1.29 Å
O ×1 at 0.8993 0.0057 0.0630; neighbours 1 O at 1.30 Å, 2 Na at 2.89–2.97 Å
O ×1 at 0.1202 0.0894 0.8611; neighbours 1 O at 1.30 Å, 1 Na at 2.39 Å
O ×1 at 0.0044 0.1241 0.9525; neighbours 2 O at 1.30 Å
O ×1 at 0.0090 0.5328 0.8648; neighbours 3 Co at 1.81–2.00 Å
O ×1 at 0.9806 0.6173 0.5152; neighbours 3 Co at 1.83–1.89 Å
O ×1 at 0.9856 0.8835 0.6212; neighbours 3 Co at 1.89–1.92 Å, 1 Na at 2.38 Å
O ×1 at 0.4793 0.4771 0.1325; neighbours 3 Co at 1.82–1.95 Å
O ×1 at 0.4842 0.3866 0.4874; neighbours 3 Co at 1.85–1.89 Å
O ×1 at 0.4860 0.1247 0.3789; neighbours 3 Co at 1.89–1.94 Å, 1 Na at 2.39 Å
O ×1 at 0.3073 0.7460 0.8556; neighbours 1 C at 1.25 Å, 1 Co at 2.07 Å, 1 Na at 2.33 Å
O ×1 at 0.2884 0.4334 0.7099; neighbours 1 C at 1.26 Å, 1 Co at 1.86 Å
O ×1 at 0.2887 0.8423 0.4493; neighbours 1 C at 1.25 Å, 1 Co at 1.87 Å
O ×1 at 0.8000 0.2609 0.1489; neighbours 1 C at 1.24 Å, 1 Co at 2.03 Å, 1 Na at 2.25 Å
O ×1 at 0.7881 0.5747 0.2899; neighbours 1 C at 1.26 Å, 1 Co at 1.88 Å
O ×1 at 0.7918 0.1558 0.5637; neighbours 1 C at 1.25 Å, 1 Co at 1.89 Å
O ×1 at 0.6611 0.7070 0.8030; neighbours 1 C at 1.28 Å, 2 Co at 2.11–2.18 Å, 1 Na at 2.59 Å
O ×1 at 0.6734 0.4491 0.7075; neighbours 1 C at 1.28 Å, 2 Co at 1.89–2.48 Å
O ×1 at 0.6729 0.8331 0.4634; neighbours 1 C at 1.28 Å, 2 Co at 1.89–2.36 Å
O ×1 at 0.1698 0.2822 0.1788; neighbours 1 C at 1.27 Å, 2 Co at 2.11–2.33 Å, 1 Na at 2.49 Å
O ×1 at 0.1710 0.5451 0.2983; neighbours 1 C at 1.28 Å, 2 Co at 1.89–2.33 Å
O ×1 at 0.1705 0.1831 0.5196; neighbours 1 C at 1.28 Å, 2 Co at 1.89–2.24 Å
O ×1 at 0.4796 0.9283 0.6466; neighbours 1 C at 1.32 Å, 2 Co at 1.93–1.96 Å
O ×1 at 0.4753 0.4018 0.9140; neighbours 1 C at 1.30 Å, 2 Co at 2.13–2.14 Å, 1 Na at 2.41 Å
O ×1 at 0.4786 0.6500 0.4445; neighbours 1 C at 1.31 Å, 2 Co at 1.93–1.95 Å
O ×1 at 0.9795 0.0768 0.3528; neighbours 1 C at 1.32 Å, 2 Co at 1.93–1.95 Å
O ×1 at 0.9774 0.5949 0.0896; neighbours 1 C at 1.30 Å, 2 Co at 2.12–2.17 Å, 1 Na at 2.41 Å
O ×1 at 0.9774 0.3538 0.5595; neighbours 1 C at 1.30 Å, 2 Co at 1.93 Å
Volume 246.6 Å³ per formula unit, formation energy -1.139 eV/atom

### Na2CoCPO7
Space group P2_1/m (No. 11), 24 atoms in the conventional cell
Cell: a = 5.046 Å, b = 6.254 Å, c = 8.732 Å, β = 91.69 °
Na ×4 at 0.7616 0.4846 0.2435; neighbours 7 O at 2.24–2.93 Å
Co ×2 at 0.2141 0.7500 0.3453; neighbours 6 O at 1.89–1.96 Å
P ×2 at 0.2849 0.2500 0.4252; neighbours 4 O at 1.53–1.55 Å
C ×2 at 0.2843 0.7500 0.0839; neighbours 3 O at 1.23–1.31 Å
O ×2 at 0.6768 0.2500 0.0541; neighbours 1 C at 1.23 Å, 2 Na at 2.24 Å
O ×2 at 0.0532 0.7500 0.1468; neighbours 1 C at 1.30 Å, 1 Co at 1.89 Å, 2 Na at 2.39 Å
O ×2 at 0.4714 0.7500 0.1913; neighbours 1 C at 1.31 Å, 1 Co at 1.90 Å, 2 Na at 2.25 Å
O ×4 at 0.2065 0.0555 0.3268; neighbours 1 P at 1.53 Å, 1 Co at 1.92 Å, 2 Na at 2.35–2.93 Å
O ×2 at 0.8592 0.7500 0.4235; neighbours 1 P at 1.53 Å, 1 Co at 1.94 Å, 2 Na at 2.33 Å
O ×2 at 0.5887 0.2500 0.4582; neighbours 1 P at 1.55 Å, 1 Co at 1.96 Å, 2 Na at 2.55 Å
Volume 137.7 Å³ per formula unit, formation energy -2.010 eV/atom

### Na6Co2C4PO16
Space group C2/c (No. 15), 116 atoms in the conventional cell
Cell: a = 13.592 Å, b = 13.292 Å, c = 9.459 Å, β = 133.08 °
Na ×8 at 0.1631 0.4286 0.1500; neighbours 7 O at 2.33–2.92 Å
Na ×4 at 0.5000 0.0904 0.7500; neighbours 6 O at 2.30–2.48 Å
Na ×8 at 0.2364 0.3259 0.8193; neighbours 8 O at 2.28–2.94 Å
Na ×4 at 0.5000 0.3350 0.2500; neighbours 6 O at 2.27–2.47 Å
Co ×4 at 0.2500 0.2500 0.5000; neighbours 6 O at 2.06–2.12 Å
Co ×4 at 0.5000 0.5000 0.5000; neighbours 6 O at 1.89–1.93 Å
P ×4 at 0.5000 0.1231 0.2500; neighbours 4 O at 1.54 Å
C ×8 at 0.5015 0.2864 0.5704; neighbours 3 O at 1.27–1.30 Å
C ×8 at 0.3280 0.4685 0.5845; neighbours 3 O at 1.27–1.29 Å
O ×8 at 0.5470 0.0563 0.1726; neighbours 1 P at 1.54 Å, 4 Na at 2.32–2.47 Å
O ×8 at 0.3814 0.1902 0.0856; neighbours 1 P at 1.54 Å, 4 Na at 2.30–2.59 Å
O ×8 at 0.3749 0.2738 0.4516; neighbours 1 C at 1.27 Å, 1 Co at 2.06 Å, 1 Na at 2.31 Å
O ×8 at 0.5843 0.2234 0.7052; neighbours 1 C at 1.28 Å, 1 Co at 2.10 Å, 3 Na at 2.30–2.94 Å
O ×8 at 0.5525 0.3630 0.5534; neighbours 1 C at 1.30 Å, 1 Co at 1.89 Å, 2 Na at 2.28–2.47 Å
O ×8 at 0.2438 0.4045 0.5472; neighbours 1 C at 1.27 Å, 1 Co at 2.12 Å, 3 Na at 2.48–2.92 Å
O ×8 at 0.3454 0.4785 0.4671; neighbours 1 C at 1.29 Å, 1 Co at 1.92 Å, 2 Na at 2.33–2.84 Å
O ×8 at 0.3886 0.5298 0.7293; neighbours 1 C at 1.29 Å, 1 Co at 1.93 Å, 2 Na at 2.27–2.67 Å
Volume 312.0 Å³ per formula unit, formation energy -1.881 eV/atom

### Na5Co2C4PO16
Space group C2 (No. 5), 112 atoms in the conventional cell
Cell: a = 13.689 Å, b = 13.820 Å, c = 9.649 Å, β = 134.02 °
Na ×4 at 0.7193 0.6199 0.5026; neighbours 6 O at 2.31–2.61 Å
Na ×4 at 0.7162 0.3689 0.4391; neighbours 6 O at 2.32–2.75 Å
Na ×4 at 0.6287 0.4226 0.8286; neighbours 5 O at 2.25–2.62 Å
Na ×4 at 0.7740 0.6829 0.9292; neighbours 6 O at 2.24–2.82 Å
Na ×2 at 0.0000 0.0871 0.0000; neighbours 6 O at 2.37–2.44 Å
Na ×2 at 0.0000 0.3374 0.5000; neighbours 6 O at 2.33–2.44 Å
Co ×4 at 0.7492 0.7452 0.2434; neighbours 6 O at 2.07–2.13 Å
Co ×4 at 0.0038 0.4957 0.7534; neighbours 6 O at 1.94–2.07 Å
P ×2 at 0.0000 0.8761 0.0000; neighbours 4 O at 1.51–1.55 Å
P ×2 at 0.0000 0.1297 0.5000; neighbours 4 O at 1.51–1.55 Å
C ×4 at 0.1757 0.4645 0.1769; neighbours 3 O at 1.27–1.29 Å
C ×4 at 0.0038 0.2811 0.8200; neighbours 3 O at 1.27–1.30 Å
C ×4 at 0.9925 0.7102 0.6689; neighbours 3 O at 1.27–1.29 Å
C ×4 at 0.8187 0.5277 0.3182; neighbours 3 O at 1.27–1.29 Å
O ×4 at 0.8646 0.7263 0.5351; neighbours 1 C at 1.28 Å, 1 Co at 2.08 Å, 2 Na at 2.31–2.36 Å
O ×4 at 0.1211 0.5218 0.2121; neighbours 1 C at 1.29 Å, 1 Co at 1.99 Å, 1 Na at 2.41 Å
O ×4 at 0.8315 0.5122 0.4624; neighbours 1 C at 1.29 Å, 1 Co at 2.07 Å, 2 Na at 2.36–2.44 Å
O ×4 at 0.8354 0.4850 0.9644; neighbours 1 C at 1.29 Å, 1 Co at 1.99 Å, 2 Na at 2.30–2.81 Å
O ×4 at 0.0252 0.9380 0.1515; neighbours 1 P at 1.51 Å, 3 Na at 2.25–2.41 Å
O ×4 at 0.7522 0.3934 0.7140; neighbours 1 C at 1.27 Å, 1 Co at 2.09 Å, 2 Na at 2.36–2.62 Å
O ×4 at 0.9551 0.3545 0.7032; neighbours 1 C at 1.30 Å, 1 Co at 2.01 Å, 2 Na at 2.38–2.44 Å
O ×4 at 0.8857 0.8002 0.9073; neighbours 1 P at 1.55 Å, 2 Na at 2.34–2.75 Å
O ×4 at 0.0795 0.7699 0.7085; neighbours 1 C at 1.27 Å, 1 Co at 2.08 Å, 2 Na at 2.27–2.82 Å
O ×4 at 0.8682 0.2689 0.0466; neighbours 1 C at 1.27 Å, 1 Co at 2.07 Å, 1 Na at 2.43 Å
O ×4 at 0.9203 0.2208 0.7914; neighbours 1 C at 1.28 Å, 1 Co at 2.13 Å, 2 Na at 2.37–2.47 Å
O ×4 at 0.1256 0.1913 0.6067; neighbours 1 P at 1.51 Å, 3 Na at 2.24–2.37 Å
O ×4 at 0.9640 0.6336 0.2259; neighbours 1 C at 1.29 Å, 1 Co at 1.94 Å, 1 Na at 2.25 Å
O ×4 at 0.7442 0.5956 0.1999; neighbours 1 C at 1.27 Å, 1 Co at 2.10 Å, 1 Na at 2.44 Å
O ×4 at 0.0106 0.0533 0.6277; neighbours 1 P at 1.55 Å, 2 Na at 2.30–2.61 Å
O ×4 at 0.1212 0.4686 0.7063; neighbours 1 C at 1.29 Å, 1 Co at 1.99 Å, 1 Na at 2.33 Å
Volume 328.2 Å³ per formula unit, formation energy -1.767 eV/atom